AVO4 (I4_1/a), A = Ce, Sm, Eu, Dy, Er and Lu (computed, ±0.7 kcal/mol per atom)

compound,a (Å),c (Å),volume per formula unit (Å³),A–O distance (Å),formation energy from the elements (kcal/mol)
CeVO4,5.144,11.743,77.7,2.47,-441
SmVO4,5.078,11.434,73.7,2.41,-437
EuVO4,5.067,11.391,73.1,2.40,-416
DyVO4,5.019,11.206,70.6,2.35,-440
ErVO4,4.992,11.112,69.2,2.33,-442
LuVO4,4.961,10.976,67.5,2.30,-439

MVO4 (I4_1/amd), M = Sc, Y and La

compound	a (Å)	c (Å)	formation energy from the elements (kcal/mol)
ScVO4	6.769	6.099	-426
YVO4	7.109	6.265	-447
LaVO4	7.446	6.519	-442

V–O compounds (±3 kJ/mol per atom of the compound)

| compound | O per V | formation energy per V (kJ/mol) | formation energy per O (kJ/mol) |
| --- | --- | --- | --- |
| V8O | 0.12 | -58 | -464 |
| V7O3 | 0.43 | -186 | -433 |
| V2O3 | 1.50 | -617 | -411 |
| V3O5 | 1.67 | -657 | -394 |
| V5O9 | 1.80 | -683 | -379 |
| V4O9 | 2.25 | -754 | -335 |
| V2O5 | 2.50 | -785 | -314 |
| VO3 | 3.00 | -779 | -260 |

14 V8O + 17 O2 -> 16 V7O3: -14287 ± 80 kJ/mol, or -420 per O
4 V7O3 + 15 O2 → 14 V2O3: -12086 ± 80 kJ/mol, or -403 per O
6 V2O3 + O2 -> 4 V3O5: -477 ± 60 kJ/mol, or -238 per O
5 V3O5 + O2 → 3 V5O9: -387 ± 80 kJ/mol, or -193 per O
8 V5O9 + 9 O2 -> 10 V4O9: -2860 ± 80 kJ/mol, or -159 per O
2 V4O9 + O2 -> 4 V2O5: -246 ± 50 kJ/mol, or -123 per O
2 V2O5 + O2 → 4 VO3: 26 ± 30 kJ/mol, or 13 per O

V6O13 polymorphs (±12 kJ/mol)

a) Pc, 218.3 Å³ per formula unit, relative energy 0.2 kJ/mol
   V: 6 O at 1.64–2.27 Å
   O: 2 to 4 V at 1.64–2.27 Å
b) Cm, 217.2 Å³ per formula unit, relative energy 0.0 kJ/mol
   V: 6 O at 1.64–2.28 Å
   O: 2 to 4 V at 1.64–2.28 Å
c) Ama2, 215.9 Å³ per formula unit, relative energy 16.0 kJ/mol
   V: 6 O at 1.64–2.27 Å
   O: 2 to 4 V at 1.64–2.27 Å
d) Cmcm, 215.3 Å³ per formula unit, relative energy 19.6 kJ/mol
   V: 6 O at 1.64–2.26 Å
   O: 2 to 4 V at 1.64–2.26 Å

Bond lengths by coordination number

| bond | neighbours | average length, median (Å) | average length, middle 80% (Å) | crystals | example |
| --- | --- | --- | --- | --- | --- |
| V(III)–O | 4 | 1.90 | 1.88–1.92 | 22 | Na5VO4 |
| V(III)–O | 5 | 1.96 | 1.94–2.02 | 25 | MgV3P3O13 |
| V(III)–O | 6 | 2.01 | 1.99–2.04 | 211 | Li2VPO5 |

Lowest-energy products of mixtures of solids, 0 K

V2O5 + RuO2: no products of lower energy found
Rh2Se3 + 12 Pd → 2 Rh + 3 Pd4Se   -39 ± 60 kJ/mol
Ga2Te3 + 2 Tb → 2 Ga + Tb2Te3   -590 ± 30 kJ/mol
Lu2O3 + Ce: no products of lower energy found
6 PdO + 3 Gd2O3 → Pd + 2 Pd2GdO4 + PdGd4O7   -35 ± 50 kJ/mol
MnF2 + CeF4: no products of lower energy found
UTe3 + RuTe2: no products of lower energy found
HfI4 + SrI2: no products of lower energy found

VO3 polymorphs (±0.6 kcal/mol)

a) P-1, 47.9 Å³ per formula unit, energy above the lowest 40.8 kcal/mol
   V: 6 O at 1.65–2.16 Å, 1 V at 2.71 Å
   O: 2 V at 1.65–2.16 Å

b) P1, 48.3 Å³ per formula unit, energy above the lowest 42.0 kcal/mol
   V: 5 to 7 O at 1.58–2.68 Å
   O: 0 to 1 O at 1.42–1.49 Å, 1 to 3 V at 1.58–2.68 Å

c) P2_1/m, 52.1 Å³ per formula unit, energy above the lowest 14.1 kcal/mol
   V: 5 to 6 O at 1.57–2.72 Å
   O: 0 to 3 V at 1.57–2.72 Å, 0 to 1 O at 1.33 Å

d) C2/m, 55.7 Å³ per formula unit, energy above the lowest 0.0 kcal/mol
   V: 6 O at 1.57–2.67 Å
   O: 0 to 4 V at 1.57–2.67 Å, 0 to 1 O at 1.21 Å

V2O5 polymorphs (±1.1 kcal/mol)

A) Pnma, 88.1 Å³ per formula unit, energy above the lowest 1.7 kcal/mol
   V: 5 to 6 O at 1.58–2.69 Å
   O: 1 to 3 V at 1.58–2.69 Å

B) P1, 112.3 Å³ per formula unit, energy above the lowest 23.1 kcal/mol
   V: 4 to 6 O at 1.57–2.70 Å, 0 to 2 V at 2.70–2.86 Å
   O: 1 to 3 V at 1.57–2.70 Å, 0 to 1 O at 1.32 Å

C) Pmmn, 88.6 Å³ per formula unit, energy above the lowest 0.0 kcal/mol
   V: 5 O at 1.58–2.01 Å
   O: 1 to 3 V at 1.58–2.01 Å